# Crystal structures of Sr4MgFe2S2O6 (computed, ±10 kJ/mol)

a) Amm2, 245.3 Å³ per formula unit, energy above the lowest 24.0 kJ/mol; a = 3.823 Å, b = 3.901 Å, c = 32.890 Å
   Sr: 0 to 6 S at 2.95–3.01 Å, 0 to 9 O at 2.30–3.02 Å
   Mg: 4 O at 2.14 Å, 1 S at 2.34 Å
   Fe: 5 O at 1.88–1.99 Å
   S: 0 to 1 Mg at 2.34 Å, 4 to 6 Sr at 2.95–3.01 Å
   O: 1 to 2 Fe at 1.88–1.99 Å, 0 to 2 Mg at 2.14 Å, 2 to 5 Sr at 2.30–3.02 Å

b) I4/mmm, 230.5 Å³ per formula unit, energy above the lowest 122.4 kJ/mol; a = 4.009 Å, c = 28.690 Å
   Sr: 4 to 8 O at 2.61–2.76 Å, 0 to 5 S at 2.92–3.13 Å
   Mg: 4 O at 2.00 Å
   Fe: 4 O at 2.03 Å, 1 S at 2.29 Å
   S: 1 Fe at 2.29 Å, 5 Sr at 2.92–3.13 Å
   O: 0 to 2 Fe at 2.03 Å, 4 Sr at 2.61–2.76 Å, 0 to 2 Mg at 2.00 Å

c) P-4m2, 239.0 Å³ per formula unit, energy above the lowest 0.0 kJ/mol; a = 3.871 Å, c = 15.955 Å
   Sr: 4 to 9 O at 2.45–2.75 Å, 0 to 4 S at 3.13 Å
   Mg: 4 S at 2.47 Å
   Fe: 5 O at 1.90–1.97 Å
   S: 2 Mg at 2.47 Å, 4 Sr at 3.13 Å
   O: 1 to 2 Fe at 1.90–1.97 Å, 4 to 5 Sr at 2.45–2.75 Å

d) Amm2, 242.9 Å³ per formula unit, energy above the lowest 33.6 kJ/mol; a = 3.806 Å, b = 3.878 Å, c = 32.912 Å
   Sr: 0 to 6 S at 2.92–3.04 Å, 0 to 9 O at 2.32–3.20 Å
   Mg: 5 O at 1.99–2.01 Å
   Fe: 4 to 5 O at 1.92–2.05 Å, 0 to 1 S at 2.24 Å
   S: 0 to 1 Fe at 2.24 Å, 4 to 6 Sr at 2.92–3.04 Å
   O: 0 to 2 Mg at 1.99–2.01 Å, 0 to 2 Fe at 1.92–2.05 Å, 2 to 5 Sr at 2.32–3.20 Å

e) P4mm, 246.3 Å³ per formula unit, energy above the lowest 139.0 kJ/mol; a = 3.845 Å, c = 16.662 Å
   Sr: 0 to 5 S at 2.73–3.01 Å, 0 to 9 O at 2.29–3.01 Å
   Mg: 4 O at 2.11 Å
   Fe: 5 O at 1.90–2.00 Å
   S: 4 to 5 Sr at 2.73–3.01 Å
   O: 1 to 2 Fe at 1.90–2.00 Å, 0 to 2 Mg at 2.11 Å, 2 to 5 Sr at 2.29–3.01 Å